## Relaxed crystal structures (calculated, from a machine-learned potential, ±5 kJ/mol per atom)

Ba2MgCo2O6
Space group P-1 (No. 2), 11 atoms in the conventional cell
Cell: a = 5.049 Å, b = 5.160 Å, c = 5.851 Å, α = 104.21 °, β = 102.17 °, γ = 100.26 °
Ba ×2 at 0.7993 0.7798 0.6000; neighbours 9 O at 2.60–3.31 Å
Mg ×1 at 0.5000 0.0000 0.0000; neighbours 6 O at 2.03–2.47 Å
Co ×1 at 0.5000 0.5000 0.0000; neighbours 6 O at 1.88–1.95 Å, 2 Co at 2.52 Å
Co ×1 at 0.0000 0.5000 0.0000; neighbours 6 O at 1.93–2.02 Å, 2 Co at 2.52 Å
O ×2 at 0.7618 0.3689 0.2053; neighbours 2 Co at 1.92–2.02 Å, 1 Mg at 2.03 Å, 3 Ba at 2.60–3.31 Å
O ×2 at 0.1927 0.2040 0.9443; neighbours 2 Co at 1.88–1.95 Å, 1 Mg at 2.04 Å, 3 Ba at 2.64–3.21 Å
O ×2 at 0.6563 0.2941 0.7559; neighbours 2 Co at 1.93–1.95 Å, 1 Mg at 2.47 Å, 3 Ba at 2.66–2.90 Å
Volume 140.1 Å³ per formula unit, formation energy -2300 kJ/mol

---

MoIr4
Space group R-3m (No. 166), 15 atoms in the conventional cell
Cell: a = 2.715 Å, c = 33.486 Å
Mo ×3 at 0.0000 0.0000 0.0000; neighbours 6 Mo at 2.71 Å, 6 Ir at 2.72 Å
Ir ×6 at 0.3333 0.6667 0.2668; neighbours 9 Ir at 2.71–2.75 Å, 3 Mo at 2.72 Å
Ir ×6 at 0.0000 0.0000 0.1994; neighbours 12 Ir at 2.69–2.75 Å
Volume 71.2 Å³ per formula unit, formation energy -32 kJ/mol
Same arrangement of atoms: Ag4Al, Ag4In, NbAu4, Li4Mg

---

Na14Y4In4Si7S5O48
Space group P1 (No. 1), 246 atoms in the conventional cell
Cell: a = 9.124 Å, b = 15.831 Å, c = 22.217 Å, α = 90.21 °, β = 90.11 °, γ = 90.05 °
Na: neighbours 5 to 8 O at 2.22–3.05 Å
Y: neighbours 6 to 7 O at 2.08–2.89 Å
In: neighbours 6 O at 2.00–2.89 Å
Si: neighbours 4 O at 1.60–1.68 Å
S: neighbours 4 O at 1.45–1.51 Å
O: neighbours 0 to 1 Si at 1.60–1.68 Å, 0 to 2 Y at 2.08–2.89 Å, 0 to 4 Na at 2.22–3.05 Å, 0 to 1 S at 1.45–1.51 Å, 0 to 1 In at 2.00–2.89 Å
Volume 1069.7 Å³ per formula unit, formation energy -19938 kJ/mol